Relaxed crystal structures (computed, ±0.03 eV/atom)

HoVO3
Space group Pnma (No. 62), 20 atoms in the conventional cell
Cell: a = 5.643 Å, b = 7.507 Å, c = 5.233 Å
Ho ×4 at 0.9281 0.2500 0.9798; neighbours 9 O at 2.22–3.17 Å
V ×4 at 0.5000 0.0000 0.0000; neighbours 6 O at 1.98–2.06 Å
O ×8 at 0.8096 0.9431 0.1931; neighbours 2 V at 1.98–2.06 Å, 3 Ho at 2.26–2.65 Å
O ×4 at 0.4571 0.7500 0.8864; neighbours 2 V at 1.98 Å, 3 Ho at 2.22–3.17 Å
Volume 55.4 Å³ per formula unit, formation energy -3.292 eV/atom

HoV2O6
Space group Pc (No. 7), 18 atoms in the conventional cell
Cell: a = 5.174 Å, b = 5.762 Å, c = 8.777 Å, β = 125.81 °
Ho ×2 at 0.2528 0.3792 0.2492; neighbours 8 O at 2.26–2.41 Å
V ×2 at 0.9558 0.8264 0.0054; neighbours 5 O at 1.73–1.98 Å
V ×2 at 0.4426 0.8278 0.4878; neighbours 5 O at 1.73–1.94 Å
O ×2 at 0.6229 0.8245 0.7447; neighbours 2 V at 1.87–1.89 Å, 1 Ho at 2.27 Å
O ×2 at 0.8678 0.0969 0.0646; neighbours 2 V at 1.78–1.94 Å, 1 Ho at 2.34 Å
O ×2 at 0.2434 0.0894 0.4374; neighbours 2 V at 1.73–1.96 Å, 1 Ho at 2.37 Å
O ×2 at 0.7852 0.5882 0.0338; neighbours 1 V at 1.73 Å, 2 Ho at 2.35–2.41 Å
O ×2 at 0.2171 0.5881 0.4681; neighbours 1 V at 1.75 Å, 2 Ho at 2.36 Å
O ×2 at 0.3497 0.2359 0.7584; neighbours 2 V at 1.81–1.98 Å, 1 Ho at 2.26 Å
Volume 106.1 Å³ per formula unit, formation energy -2.792 eV/atom

HoVO4
Space group I4_1/a (No. 88), 24 atoms in the conventional cell, origin choice 2
Cell: a = 5.005 Å, c = 11.152 Å
Ho ×4 at 0.5000 0.7500 0.6250; neighbours 8 O at 2.34–2.36 Å
V ×4 at 0.0000 0.2500 0.6250; neighbours 4 O at 1.72 Å
O ×16 at 0.7448 0.1048 0.5441; neighbours 1 V at 1.72 Å, 2 Ho at 2.34–2.36 Å
Volume 69.8 Å³ per formula unit, formation energy -3.189 eV/atom

Ho2V2O7
Space group Cm (No. 8), 22 atoms in the conventional cell
Cell: a = 6.597 Å, b = 9.404 Å, c = 5.136 Å, β = 100.66 °
Ho ×4 at 0.5002 0.1880 0.4988; neighbours 6 O at 2.19–2.27 Å
V ×2 at 0.2430 0.0000 0.8992; neighbours 5 O at 1.77–2.41 Å
V ×2 at 0.7530 0.0000 0.0981; neighbours 5 O at 1.79–2.38 Å
O ×4 at 0.2294 0.1620 0.7118; neighbours 1 V at 1.80 Å, 2 Ho at 2.20–2.27 Å
O ×2 at 0.4227 0.0000 0.2196; neighbours 2 V at 1.84–2.38 Å, 2 Ho at 2.27 Å
O ×2 at 0.5789 0.0000 0.7765; neighbours 2 V at 1.83–2.41 Å, 2 Ho at 2.27 Å
O ×2 at 0.9998 0.0000 0.0000; neighbours 2 V at 1.77–1.79 Å
O ×4 at 0.7717 0.1612 0.2926; neighbours 1 V at 1.81 Å, 2 Ho at 2.19–2.26 Å
Volume 156.6 Å³ per formula unit, formation energy -3.132 eV/atom

Ho2V2O7
Space group Fd-3m (No. 227), 88 atoms in the conventional cell, origin choice 2
Cell: a = 9.954 Å
Ho ×16 at 0.5000 0.0000 0.5000; neighbours 8 O at 2.16–2.43 Å
V ×16 at 0.7500 0.5000 0.7500; neighbours 6 O at 1.94 Å
O ×8 at 0.1250 0.1250 0.1250; neighbours 4 Ho at 2.16 Å
O ×48 at 0.6690 0.8750 0.3750; neighbours 2 V at 1.94 Å, 2 Ho at 2.43 Å
Volume 123.3 Å³ per formula unit, formation energy -3.202 eV/atom

ZnHoV2O6
Space group Pc (No. 7), 20 atoms in the conventional cell
Cell: a = 5.181 Å, b = 5.356 Å, c = 9.079 Å, β = 124.67 °
Ho ×2 at 0.7356 0.6795 0.7496; neighbours 9 O at 2.21–3.12 Å
V ×2 at 0.0010 0.2380 0.0023; neighbours 6 O at 1.91–2.07 Å
V ×2 at 0.4999 0.2296 0.4997; neighbours 6 O at 1.78–2.04 Å
Zn ×2 at 0.2545 0.2284 0.7496; neighbours 4 O at 1.98–2.35 Å
O ×2 at 0.1476 0.1974 0.2503; neighbours 2 V at 1.94 Å, 2 Ho at 2.23–3.12 Å, 1 Zn at 2.35 Å
O ×2 at 0.7489 0.9451 0.9403; neighbours 2 V at 1.90 Å, 1 Ho at 2.21 Å
O ×2 at 0.3732 0.9594 0.5562; neighbours 2 V at 1.78–2.00 Å, 1 Ho at 2.26 Å
O ×2 at 0.6176 0.4481 0.9426; neighbours 2 V at 1.99–2.07 Å, 1 Zn at 2.06 Å, 2 Ho at 2.49–2.58 Å
O ×2 at 0.2450 0.4428 0.5592; neighbours 2 V at 2.01–2.04 Å, 1 Zn at 2.05 Å, 2 Ho at 2.46–2.62 Å
O ×2 at 0.8768 0.7175 0.2501; neighbours 1 Zn at 1.98 Å, 2 V at 2.00 Å, 1 Ho at 2.25 Å
Volume 103.6 Å³ per formula unit, formation energy -2.728 eV/atom

Ho2W3O12
Space group Pbcn (No. 60), 68 atoms in the conventional cell
Cell: a = 13.927 Å, b = 10.014 Å, c = 10.115 Å
Ho ×8 at 0.3809 0.7490 0.4667; neighbours 6 O at 2.22–2.26 Å
W ×4 at 0.0000 0.9740 0.2500; neighbours 4 O at 1.77 Å
W ×8 at 0.3569 0.8938 0.1171; neighbours 4 O at 1.77 Å
O ×8 at 0.3597 0.9312 0.5904; neighbours 1 W at 1.77 Å, 1 Ho at 2.23 Å
O ×8 at 0.0843 0.9234 0.8328; neighbours 1 W at 1.77 Å, 1 Ho at 2.25 Å
O ×8 at 0.9393 0.8733 0.3673; neighbours 1 W at 1.77 Å, 1 Ho at 2.23 Å
O ×8 at 0.3332 0.8613 0.2864; neighbours 1 W at 1.77 Å, 1 Ho at 2.24 Å
O ×8 at 0.7342 0.8206 0.4818; neighbours 1 W at 1.77 Å, 1 Ho at 2.22 Å
O ×8 at 0.4688 0.8222 0.0742; neighbours 1 W at 1.77 Å, 1 Ho at 2.26 Å
Volume 352.7 Å³ per formula unit, formation energy -2.761 eV/atom

Ho2WO6
Space group C2/c (No. 15), 72 atoms in the conventional cell
Cell: a = 16.143 Å, b = 10.953 Å, c = 5.320 Å, β = 107.60 °
Ho ×4 at 0.5000 0.6069 0.2500; neighbours 8 O at 2.19–2.75 Å
Ho ×4 at 0.5000 0.1337 0.2500; neighbours 8 O at 2.24–2.44 Å
Ho ×8 at 0.8293 0.1156 0.6169; neighbours 8 O at 2.16–2.61 Å
W ×8 at 0.6539 0.8542 0.4343; neighbours 6 O at 1.80–2.79 Å
O ×8 at 0.9084 0.9831 0.9216; neighbours 4 Ho at 2.16–2.35 Å
O ×8 at 0.7323 0.7924 0.7369; neighbours 2 W at 1.85–2.79 Å, 2 Ho at 2.37–2.41 Å
O ×8 at 0.5754 0.7358 0.5782; neighbours 1 W at 2.11 Å, 3 Ho at 2.24–2.29 Å
O ×8 at 0.5792 0.9664 0.4841; neighbours 1 W at 1.80 Å, 2 Ho at 2.36–2.44 Å
O ×8 at 0.3966 0.7798 0.3817; neighbours 1 W at 1.82 Å, 3 Ho at 2.36–2.75 Å
O ×8 at 0.2652 0.9508 0.1394; neighbours 1 W at 1.81 Å, 2 Ho at 2.39–2.49 Å
Volume 112.1 Å³ per formula unit, formation energy -3.294 eV/atom

---

Ho2WO6
Space group P2_12_12_1 (No. 19), 36 atoms in the conventional cell
Cell: a = 5.191 Å, b = 9.000 Å, c = 9.852 Å
Ho ×4 at 0.5213 0.8970 0.5341; neighbours 9 O at 2.22–3.21 Å
Ho ×4 at 0.5355 0.7799 0.1274; neighbours 7 O at 2.26–2.37 Å
W ×4 at 0.5404 0.5054 0.6535; neighbours 6 O at 1.84–2.01 Å
O ×4 at 0.5792 0.1561 0.9714; neighbours 1 W at 1.93 Å, 3 Ho at 2.22–3.21 Å
O ×4 at 0.6755 0.0480 0.7035; neighbours 1 W at 1.84 Å, 2 Ho at 2.28 Å
O ×4 at 0.6806 0.3620 0.1807; neighbours 1 W at 1.90 Å, 3 Ho at 2.32–3.15 Å
O ×4 at 0.6928 0.3596 0.7638; neighbours 1 W at 1.88 Å, 2 Ho at 2.30 Å
O ×4 at 0.7315 0.8879 0.9332; neighbours 1 W at 1.96 Å, 3 Ho at 2.26–2.53 Å
O ×4 at 0.7501 0.5906 0.0058; neighbours 1 W at 2.01 Å, 3 Ho at 2.27–2.36 Å
Volume 115.1 Å³ per formula unit, formation energy -3.289 eV/atom

Ho6WO12
Space group R-3 (No. 148), 57 atoms in the conventional cell
Cell: a = 9.698 Å, c = 9.259 Å
Ho ×18 at 0.2126 0.9570 0.6446; neighbours 7 O at 2.17–2.64 Å
W ×3 at 0.0000 0.0000 0.0000; neighbours 6 O at 1.93 Å
O ×18 at 0.9675 0.7766 0.5997; neighbours 4 Ho at 2.17–2.28 Å
O ×18 at 0.5213 0.3723 0.4456; neighbours 1 W at 1.93 Å, 3 Ho at 2.35–2.64 Å
Volume 251.4 Å³ per formula unit, formation energy -3.643 eV/atom

Ho2W3O12
Space group C2/c (No. 15), 68 atoms in the conventional cell
Cell: a = 7.558 Å, b = 11.238 Å, c = 11.223 Å, β = 109.28 °
Ho ×8 at 0.8331 0.8769 0.9070; neighbours 8 O at 2.29–2.41 Å
W ×8 at 0.6468 0.8916 0.5524; neighbours 5 O at 1.74–2.15 Å
W ×4 at 0.5000 0.6318 0.7500; neighbours 6 O at 1.76–2.84 Å
O ×8 at 0.7236 0.8159 0.7008; neighbours 2 W at 1.79–2.84 Å, 1 Ho at 2.29 Å
O ×8 at 0.8295 0.0403 0.7785; neighbours 1 W at 1.76 Å, 1 Ho at 2.33 Å
O ×8 at 0.3705 0.7090 0.6058; neighbours 1 W at 1.81 Å, 2 Ho at 2.36–2.41 Å
O ×8 at 0.5517 0.2175 0.9388; neighbours 1 W at 1.74 Å, 1 Ho at 2.38 Å
O ×8 at 0.8676 0.9518 0.5414; neighbours 1 W at 1.84 Å, 2 Ho at 2.30–2.41 Å
O ×8 at 0.5619 0.9627 0.9213; neighbours 2 W at 1.88–2.15 Å, 1 Ho at 2.32 Å
Volume 225.0 Å³ per formula unit, formation energy -2.806 eV/atom

ZnHoW2O6
Space group Pmn2_1 (No. 31), 20 atoms in the conventional cell
Cell: a = 7.651 Å, b = 5.526 Å, c = 5.335 Å
Ho ×2 at 0.0000 0.8081 0.9945; neighbours 8 O at 2.22–2.67 Å
Zn ×2 at 0.0000 0.2815 0.5008; neighbours 4 O at 2.00–2.14 Å
W ×4 at 0.2521 0.2569 0.0017; neighbours 6 O at 2.00–2.10 Å
O ×2 at 0.5000 0.3492 0.8819; neighbours 2 W at 2.07 Å, 1 Zn at 2.14 Å, 1 Ho at 2.24 Å
O ×4 at 0.1897 0.5579 0.8135; neighbours 2 W at 2.00 Å, 1 Ho at 2.22 Å
O ×4 at 0.1875 0.0693 0.6770; neighbours 1 Zn at 2.08 Å, 2 W at 2.08 Å, 2 Ho at 2.65–2.67 Å
O ×2 at 0.5000 0.8112 0.6384; neighbours 1 Zn at 2.00 Å, 2 W at 2.10 Å, 1 Ho at 2.24 Å
Volume 112.8 Å³ per formula unit, formation energy -2.120 eV/atom

Y13Ho3O24
Space group P1 (No. 1), 40 atoms in the conventional cell
Cell: a = 9.152 Å, b = 9.153 Å, c = 9.156 Å, α = 109.47 °, β = 109.46 °, γ = 109.47 °
Y ×1 at 0.0324 0.7822 0.7500; neighbours 6 O at 2.24–2.32 Å
Y ×1 at 0.4999 0.0000 0.9998; neighbours 6 O at 2.28 Å
Y ×1 at 0.2173 0.2498 0.9673; neighbours 6 O at 2.24–2.33 Å
Y ×1 at 0.2825 0.7500 0.5327; neighbours 6 O at 2.24–2.33 Å
Y ×1 at 0.2500 0.9676 0.2173; neighbours 6 O at 2.24–2.33 Å
Y ×1 at 0.2497 0.4674 0.7174; neighbours 6 O at 2.24–2.33 Å
Y ×1 at 0.9999 0.9998 0.5000; neighbours 6 O at 2.28 Å
Y ×1 at 0.5327 0.2828 0.7500; neighbours 6 O at 2.24–2.33 Å
Y ×1 at 0.4675 0.7175 0.2501; neighbours 6 O at 2.24–2.33 Å
Y ×1 at 0.7500 0.5326 0.2826; neighbours 6 O at 2.24–2.33 Å
Y ×1 at 0.7501 0.0326 0.7825; neighbours 6 O at 2.24–2.33 Å
Y ×1 at 0.7826 0.7501 0.0326; neighbours 6 O at 2.24–2.33 Å
Y ×1 at 0.9675 0.2174 0.2499; neighbours 6 O at 2.24–2.33 Å
Ho ×1 at 0.4998 0.5000 0.5000; neighbours 6 O at 2.27 Å
Ho ×1 at 0.0003 0.5003 0.0006; neighbours 6 O at 2.27 Å
Ho ×1 at 0.7173 0.2498 0.4670; neighbours 6 O at 2.23–2.32 Å
O ×1 at 0.2387 0.5107 0.9684; neighbours 3 Y at 2.24–2.33 Å, 1 Ho at 2.27 Å
O ×1 at 0.2613 0.7294 0.7717; neighbours 4 Y at 2.24–2.32 Å
O ×1 at 0.7285 0.9578 0.9895; neighbours 4 Y at 2.24–2.32 Å
O ×1 at 0.0317 0.7609 0.4896; neighbours 4 Y at 2.24–2.32 Å
O ×1 at 0.5318 0.5425 0.7704; neighbours 3 Y at 2.24–2.32 Å, 1 Ho at 2.27 Å
O ×1 at 0.2281 0.7387 0.2706; neighbours 3 Y at 2.24–2.33 Å, 1 Ho at 2.27 Å
O ×1 at 0.5424 0.7703 0.5319; neighbours 3 Y at 2.24–2.33 Å, 1 Ho at 2.27 Å
O ×1 at 0.9576 0.9894 0.7284; neighbours 4 Y at 2.24–2.32 Å
O ×1 at 0.2296 0.4680 0.4576; neighbours 3 Y at 2.24–2.33 Å, 1 Ho at 2.27 Å
O ×1 at 0.9896 0.7280 0.9578; neighbours 3 Y at 2.24–2.32 Å, 1 Ho at 2.27 Å
O ×1 at 0.2707 0.2285 0.7388; neighbours 4 Y at 2.24–2.32 Å
O ×1 at 0.5110 0.9687 0.2393; neighbours 3 Y at 2.24–2.33 Å, 1 Ho at 2.26 Å
O ×1 at 0.7292 0.7715 0.2610; neighbours 4 Y at 2.24–2.32 Å
O ×1 at 0.4896 0.0320 0.7610; neighbours 4 Y at 2.24–2.32 Å
O ×1 at 0.7701 0.5312 0.5422; neighbours 2 Y at 2.24–2.33 Å, 2 Ho at 2.26 Å
O ×1 at 0.0104 0.2721 0.0423; neighbours 3 Y at 2.24–2.33 Å, 1 Ho at 2.27 Å
O ×1 at 0.4580 0.2297 0.4682; neighbours 2 Y at 2.24–2.26 Å, 2 Ho at 2.27–2.32 Å
O ×1 at 0.0424 0.0105 0.2717; neighbours 4 Y at 2.24–2.32 Å
O ×1 at 0.7724 0.2619 0.7292; neighbours 2 Ho at 2.24–2.28 Å, 2 Y at 2.27–2.33 Å
O ×1 at 0.4680 0.4576 0.2297; neighbours 3 Y at 2.24–2.33 Å, 1 Ho at 2.27 Å
O ×1 at 0.9675 0.2387 0.5103; neighbours 1 Ho at 2.23 Å, 3 Y at 2.27–2.33 Å
O ×1 at 0.2714 0.0421 0.0102; neighbours 4 Y at 2.24–2.32 Å
O ×1 at 0.7614 0.4893 0.0318; neighbours 3 Y at 2.24–2.33 Å, 1 Ho at 2.27 Å
O ×1 at 0.7389 0.2707 0.2287; neighbours 3 Y at 2.24–2.28 Å, 1 Ho at 2.32 Å
Volume 590.6 Å³ per formula unit, formation energy -3.978 eV/atom

YHoO3
Space group P6_3cm (No. 185), 30 atoms in the conventional cell
Cell: a = 6.371 Å, c = 12.580 Å
Y ×4 at 0.6667 0.3333 0.7366; neighbours 7 O at 2.34–2.58 Å
Y ×2 at 0.0000 0.0000 0.7697; neighbours 7 O at 2.28–2.46 Å
Ho ×6 at 0.6670 0.6670 0.0014; neighbours 5 O at 2.16–2.20 Å
O ×6 at 0.6951 0.6951 0.1753; neighbours 1 Ho at 2.20 Å, 3 Y at 2.28–2.35 Å
O ×6 at 0.6348 0.6348 0.8290; neighbours 1 Ho at 2.18 Å, 3 Y at 2.34–2.44 Å
O ×4 at 0.6667 0.3333 0.5313; neighbours 3 Ho at 2.16 Å, 1 Y at 2.58 Å
O ×2 at 0.0000 0.0000 0.9650; neighbours 3 Ho at 2.17 Å, 1 Y at 2.46 Å
Volume 73.7 Å³ per formula unit, formation energy -3.862 eV/atom

Y13Ho19O48
Space group P1 (No. 1), 80 atoms in the conventional cell
Cell: a = 9.146 Å, b = 9.147 Å, c = 14.935 Å, α = 89.98 °, β = 89.99 °, γ = 70.53 °
Y: neighbours 6 O at 2.24–2.33 Å
Ho: neighbours 6 O at 2.23–2.33 Å
O: neighbours 1 to 3 Y at 2.24–2.33 Å, 1 to 3 Ho at 2.23–2.33 Å
Volume 1178.0 Å³ per formula unit, formation energy -3.950 eV/atom

Ho2Zr2O7
Space group Fd-3m (No. 227), 88 atoms in the conventional cell, origin choice 2
Cell: a = 10.436 Å
Ho ×16 at 0.2500 0.7500 0.5000; neighbours 8 O at 2.26–2.48 Å
Zr ×16 at 0.5000 0.7500 0.7500; neighbours 6 O at 2.07 Å
O ×48 at 0.0909 0.3750 0.8750; neighbours 2 Zr at 2.07 Å, 2 Ho at 2.48 Å
O ×8 at 0.8750 0.8750 0.8750; neighbours 4 Ho at 2.26 Å
Volume 142.1 Å³ per formula unit, formation energy -3.832 eV/atom